## Crystal structure (calculated, ±3 kJ/mol per atom)

Bi12Rh3Br2
Space group Fddd (No. 70), 136 atoms in the conventional cell, origin choice 2
Cell: a = 7.139 Å, b = 16.752 Å, c = 31.814 Å
Bi ×32 at 0.7520 0.7490 0.8218
Bi ×32 at 0.3359 0.5871 0.4864
Bi ×32 at 0.1650 0.8220 0.8218
Rh ×16 at 0.2500 0.7500 0.5000
Rh ×8 at 0.1250 0.6250 0.6250
Br ×16 at 0.8750 0.6664 0.3750
Volume 475.6 Å³ per formula unit, formation energy -372 kJ/mol